## Crystal structures (calculated, machine-learned potential, ±0.05 eV per atom)

### Na3Y3NbP5SO24
Space group P1 (No. 1), 111 atoms in the conventional cell
Cell: a = 8.872 Å, b = 8.901 Å, c = 23.280 Å, α = 90.35 °, β = 90.12 °, γ = 119.82 °
Na: neighbours 4 to 7 O at 2.25–3.04 Å
Y: neighbours 6 to 7 O at 2.14–3.14 Å
Nb: neighbours 6 O at 1.88–2.16 Å
P: neighbours 4 O at 1.49–1.60 Å
S: neighbours 4 O at 1.46–1.50 Å
O: neighbours 0 to 1 P at 1.49–1.60 Å, 0 to 2 Y at 2.14–3.14 Å, 0 to 1 S at 1.46–1.50 Å, 0 to 2 Na at 2.25–3.04 Å, 0 to 1 Nb at 1.88–2.16 Å
Volume 531.7 Å³ per formula unit, formation energy -105.84 eV per formula unit

---

### Mn3GeC
Space group Pm-3m (No. 221), 5 atoms in the conventional cell
Cell: a = 3.839 Å
Mn ×3 at 0.5000 0.0000 0.5000; neighbours 2 C at 1.92 Å, 8 Mn at 2.71 Å, 4 Ge at 2.71 Å
Ge ×1 at 0.0000 0.0000 0.0000; neighbours 12 Mn at 2.71 Å
C ×1 at 0.5000 0.5000 0.5000; neighbours 6 Mn at 1.92 Å
Volume 56.6 Å³ per formula unit, formation energy -0.29 eV per formula unit

---

### SiP4N2O13
Space group P-1 (No. 2), 40 atoms in the conventional cell
Cell: a = 4.894 Å, b = 7.567 Å, c = 14.212 Å, α = 88.75 °, β = 82.85 °, γ = 83.39 °
Si ×2 at 0.9610 0.0649 0.2437; neighbours 6 O at 1.73–1.79 Å
P ×2 at 0.4688 0.2328 0.1516; neighbours 4 O at 1.50–1.59 Å
P ×2 at 0.1471 0.4011 0.3144; neighbours 4 O at 1.44–1.64 Å
P ×2 at 0.8491 0.6827 0.2142; neighbours 4 O at 1.44–1.63 Å
P ×2 at 0.4527 0.9001 0.3394; neighbours 4 O at 1.49–1.58 Å
N ×2 at 0.2674 0.7498 0.4908; neighbours 1 O at 1.36 Å
N ×2 at 0.5607 0.2271 0.9745; neighbours 1 O at 1.35 Å
O ×2 at 0.4448 0.3233 0.0507; neighbours 1 N at 1.35 Å, 1 P at 1.59 Å
O ×2 at 0.2712 0.0933 0.1695; neighbours 1 P at 1.51 Å, 1 Si at 1.77 Å
O ×2 at 0.7643 0.1582 0.1546; neighbours 1 P at 1.50 Å, 1 Si at 1.77 Å
O ×2 at 0.3754 0.3904 0.2197; neighbours 2 P at 1.54–1.64 Å
O ×2 at 0.2790 0.3851 0.3999; neighbours 1 P at 1.44 Å
O ×2 at 0.9462 0.2724 0.2933; neighbours 1 P at 1.52 Å, 1 Si at 1.73 Å
O ×2 at 0.9958 0.5951 0.3010; neighbours 2 P at 1.58 Å
O ×2 at 0.8444 0.5626 0.1370; neighbours 1 P at 1.44 Å
O ×2 at 0.9706 0.8571 0.1937; neighbours 1 P at 1.52 Å, 1 Si at 1.73 Å
O ×2 at 0.5416 0.7407 0.2696; neighbours 2 P at 1.57–1.63 Å
O ×2 at 0.4810 0.8284 0.4435; neighbours 1 N at 1.36 Å, 1 P at 1.58 Å
O ×2 at 0.6549 0.0348 0.3206; neighbours 1 P at 1.50 Å, 1 Si at 1.77 Å
O ×2 at 0.1560 0.9672 0.3340; neighbours 1 P at 1.49 Å, 1 Si at 1.79 Å
Volume 259.4 Å³ per formula unit, formation energy -34.56 eV per formula unit

---

### MgInS3
Space group C2/m (No. 12), 20 atoms in the conventional cell
Cell: a = 6.678 Å, b = 11.586 Å, c = 6.385 Å, β = 119.60 °
Mg ×4 at 0.0000 0.6697 0.5000; neighbours 6 S at 2.53–2.60 Å
In ×4 at 0.6647 0.5000 0.8529; neighbours 4 S at 2.44–2.47 Å
S ×8 at 0.3065 0.8222 0.7669; neighbours 1 In at 2.44 Å, 2 Mg at 2.60 Å
S ×4 at 0.7476 0.5000 0.2750; neighbours 2 In at 2.45 Å, 2 Mg at 2.53 Å
Volume 107.4 Å³ per formula unit, formation energy -4.19 eV per formula unit